Relaxed crystal structure (computed, from a machine-learned potential, ±0.05 eV/atom)

Na2CuH2S2O8
Space group P2_1 (No. 4), 30 atoms in the conventional cell
Cell: a = 5.319 Å, b = 11.902 Å, c = 6.060 Å, β = 110.58 °
Na ×2 at 0.5750 0.8816 0.9536; neighbours 1 H at 2.22 Å, 7 O at 2.34–2.85 Å
Na ×2 at 0.0212 0.1491 0.1446; neighbours 5 O at 2.29–2.64 Å
Cu ×2 at 0.8573 0.9463 0.5600; neighbours 1 H at 1.50 Å, 3 O at 1.92–2.19 Å
H ×2 at 0.1838 0.3585 0.2774; neighbours 1 Cu at 1.50 Å, 1 Na at 2.22 Å
H ×2 at 0.4610 0.7385 0.4818; neighbours 1 O at 1.02 Å
S ×2 at 0.6408 0.6140 0.2156; neighbours 4 O at 1.46–1.50 Å
S ×2 at 0.7427 0.3751 0.7205; neighbours 4 O at 1.43–1.55 Å
O ×2 at 0.3184 0.7932 0.4917; neighbours 1 H at 1.02 Å, 1 S at 1.55 Å, 1 Na at 2.85 Å
O ×2 at 0.3047 0.1635 0.5480; neighbours 1 S at 1.48 Å, 1 Na at 2.39 Å
O ×2 at 0.4909 0.9502 0.3258; neighbours 1 S at 1.48 Å, 1 Cu at 1.97 Å, 1 Na at 2.58 Å
O ×2 at 0.1867 0.0125 0.7648; neighbours 1 S at 1.50 Å, 1 Cu at 1.92 Å, 1 Na at 2.52 Å
O ×2 at 0.3632 0.5741 0.1183; neighbours 1 S at 1.46 Å, 2 Na at 2.29–2.38 Å
O ×2 at 0.9791 0.4380 0.7242; neighbours 1 S at 1.46 Å, 1 Cu at 2.19 Å, 2 Na at 2.58–2.64 Å
O ×2 at 0.7010 0.6949 0.0596; neighbours 1 S at 1.46 Å, 2 Na at 2.30–2.34 Å
O ×2 at 0.7815 0.3104 0.9293; neighbours 1 S at 1.43 Å, 2 Na at 2.40–2.42 Å
Volume 179.6 Å³ per formula unit, formation energy -1.428 eV/atom